# Crystal structures (computed, ±1.2 kcal/mol per atom)

ZrNi2In
Space group Fm-3m (No. 225), 16 atoms in the conventional cell
Cell: a = 6.250 Å
Zr ×4 at 0.5000 0.5000 0.0000
In ×4 at 0.5000 0.0000 0.0000
Ni ×8 at 0.2500 0.2500 0.2500
Volume 61.0 Å³ per formula unit, formation energy -48 kcal/mol

Zr2Ni2In
Space group P4_2/mnm (No. 136), 20 atoms in the conventional cell
Cell: a = 7.141 Å, c = 6.654 Å
Zr ×4 at 0.3248 0.3248 0.0000
Zr ×4 at 0.8377 0.1623 0.0000
In ×4 at 0.0000 0.5000 0.7500
Ni ×8 at 0.6251 0.3749 0.2333
Volume 84.8 Å³ per formula unit, formation energy -67 kcal/mol

In2O3
Space group Ia-3 (No. 206), 80 atoms in the conventional cell
Cell: a = 10.085 Å
In ×24 at 0.5000 0.2500 0.0339
In ×8 at 0.2500 0.7500 0.2500
O ×48 at 0.3904 0.1545 0.3819
Volume 64.1 Å³ per formula unit, formation energy -222 kcal/mol